# Crystal structure (calculated, ±0.03 eV per atom)

### KLaF4
Space group P4/mmm (No. 123), 6 atoms in the conventional cell
Cell: a = 4.067 Å, c = 6.118 Å
K ×1 at 0.5000 0.5000 0.0000
La ×1 at 0.0000 0.0000 0.5000
F ×4 at 0.0000 0.5000 0.7170
Volume 101.2 Å³ per formula unit, formation energy -23.86 eV per formula unit
Same arrangement of atoms: NbVH4, Na4NO, PrPaO4, NaYbF4


# Crystal structures (±0.05 eV per atom)

### TbCuSi
Space group P6_3/mmc (No. 194), 6 atoms in the conventional cell
Cell: a = 4.142 Å, c = 7.474 Å
Tb ×2 at 0.0000 0.0000 0.0000; neighbours 6 Cu at 3.03 Å, 6 Si at 3.03 Å, 8 Tb at 3.74–4.14 Å
Cu ×2 at 0.3333 0.6667 0.2500; neighbours 3 Si at 2.39 Å, 6 Tb at 3.03 Å
Si ×2 at 0.6667 0.3333 0.2500; neighbours 3 Cu at 2.39 Å, 6 Tb at 3.03 Å
Volume 55.5 Å³ per formula unit, formation energy -2.11 eV per formula unit
Same arrangement of atoms: SmNiSb, NdCuSi, LaCuSn, EuAgP

### Ba3MgSb2O9
Space group P6_3/mmc (No. 194), 30 atoms in the conventional cell
Cell: a = 5.820 Å, c = 14.369 Å
Ba ×4 at 0.6667 0.3333 0.0892; neighbours 12 O at 2.91–2.99 Å
Ba ×2 at 0.0000 0.0000 0.2500; neighbours 12 O at 2.92–2.93 Å
Mg ×2 at 0.0000 0.0000 0.5000; neighbours 6 O at 2.09 Å
Sb ×4 at 0.3333 0.6667 0.1512; neighbours 6 O at 1.92–2.06 Å
O ×12 at 0.8310 0.6620 0.5839; neighbours 1 Sb at 1.92 Å, 1 Mg at 2.09 Å, 4 Ba at 2.91–2.99 Å
O ×6 at 0.9635 0.4817 0.7500; neighbours 2 Sb at 2.06 Å, 4 Ba at 2.92–2.97 Å
Volume 210.7 Å³ per formula unit, formation energy -39.76 eV per formula unit
Same arrangement of atoms: LiBa3Ir2O9, Ba3CoSb2O9, NaBa3Ir2O9, Ba3CoIr2O9

### Dy2Co7B3
Space group P6/mmm (No. 191), 24 atoms in the conventional cell
Cell: a = 5.029 Å, c = 12.703 Å
Dy ×2 at 0.0000 0.0000 0.2610; neighbours 12 Co at 2.85–2.96 Å, 6 B at 2.91 Å, 2 Dy at 3.04–3.32 Å
Dy ×1 at 0.0000 0.0000 0.5000; neighbours 6 B at 2.90 Å, 12 Co at 2.91 Å, 2 Dy at 3.04 Å
Dy ×1 at 0.0000 0.0000 0.0000; neighbours 18 Co at 2.90–3.19 Å, 2 Dy at 3.32 Å
Co ×6 at 0.0000 0.5000 0.6154; neighbours 4 B at 2.06 Å, 6 Co at 2.51–2.93 Å, 4 Dy at 2.91–2.96 Å
Co ×6 at 0.0000 0.5000 0.8451; neighbours 2 B at 2.05 Å, 7 Co at 2.45–2.92 Å, 4 Dy at 2.85–3.19 Å
Co ×2 at 0.6667 0.3333 0.0000; neighbours 9 Co at 2.45–2.90 Å, 3 Dy at 2.90 Å
B ×4 at 0.3333 0.6667 0.7312; neighbours 6 Co at 2.05–2.07 Å, 3 Dy at 2.91 Å
B ×2 at 0.3333 0.6667 0.5000; neighbours 6 Co at 2.06 Å, 3 Dy at 2.90 Å
Volume 139.1 Å³ per formula unit, formation energy -4.46 eV per formula unit
Same arrangement of atoms: Sm2Co7B3, Tm2Co7B3, Nd2Co7B3, Pr2Co7B3